# Mg14TCd in Amm2 (No. 38): T = Y, Zr, Nb and Mo (computed, ±5 kJ/mol per atom)

| compound | a (Å) | b (Å) | c (Å) | T–Mg distance (Å) | energy of formation (kJ/mol) |
| --- | --- | --- | --- | --- | --- |
| Mg14YCd | 10.256 | 6.396 | 11.293 | 3.19 | -39 |
| Mg14ZrCd | 10.125 | 6.344 | 11.090 | 3.09 | 1 |
| Mg14NbCd | 10.066 | 6.307 | 10.921 | 3.01 | 90 |
| Mg14MoCd | 10.026 | 6.283 | 10.809 | 2.95 | 146 |

* * *

# Mg14MCd in Amm2 (No. 38): M = Ti, Zr and Hf (±1.2 kcal/mol per atom)

| compound | a (Å) | b (Å) | c (Å) | formation energy from the elements (kcal/mol) |
| --- | --- | --- | --- | --- |
| Mg14TiCd | 10.101 | 6.310 | 10.976 | 9 |
| Mg14ZrCd | 10.125 | 6.344 | 11.090 | 0 |
| Mg14HfCd | 10.131 | 6.322 | 11.062 | 8 |

* * *

# Mg14XGa in Amm2 (No. 38): X = Zr, Nb, Mo and Cd (±0.05 eV per atom)

Mg14ZrGa: a 10.189 Å; b 6.183 Å; c 11.093 Å; energy of formation -0.22 eV per formula unit. Mg14NbGa: a 10.148 Å; b 6.140 Å; c 10.917 Å; energy of formation 0.78 eV per formula unit. Mg14MoGa: a 10.102 Å; b 6.134 Å; c 10.798 Å; energy of formation 1.42 eV per formula unit. Mg14CdGa: a 10.180 Å; b 6.363 Å; c 10.839 Å; energy of formation -0.30 eV per formula unit.

* * *

# AMg14Ga in P-6m2 (No. 187): A = Ca, Sr and Ba (±1.2 kcal/mol per atom)

| compound | a (Å) | c (Å) | volume per formula unit (Å³) | A–Mg distance (Å) | energy of formation (kcal/mol) |
| --- | --- | --- | --- | --- | --- |
| CaMg14Ga | 6.447 | 10.344 | 372.3 | 3.22 | 0 |
| SrMg14Ga | 6.521 | 10.392 | 382.7 | 3.26 | 11 |
| BaMg14Ga | 6.571 | 10.468 | 391.4 | 3.29 | 22 |

* * *

# Mg14LaL in P-6m2 (No. 187): L = Cr, Mo and W (±0.05 eV per atom)

| compound | a (Å) | c (Å) | L–Mg distance (Å) | energy of formation (eV per formula unit) |
| --- | --- | --- | --- | --- |
| Mg14LaCr | 6.509 | 10.287 | 3.07 | 1.31 |
| Mg14LaMo | 6.461 | 10.151 | 2.96 | 2.31 |
| Mg14LaW | 6.440 | 10.177 | 2.95 | 3.06 |

* * *

# Mg14EMn in Amm2 (No. 38): E = Ti, V, Fe, Co, Cu and Zn (±0.05 eV/atom)

compound  a (Å)   b (Å)  c (Å)   E–Mg distance (Å)  formation energy (eV/atom)
Mg14TiMn  10.095  6.260  10.965  3.03               0.066
Mg14VMn   10.089  6.231  10.911  3.01               0.100
Mg14FeMn  10.017  6.229  10.830  2.94               0.094
Mg14CoMn  9.952   6.219  10.801  2.89               0.079
Mg14CuMn  9.996   6.275  10.799  2.93               0.047
Mg14ZnMn  10.112  6.279  10.843  3.00               0.031